Crystal structures (computed, from a machine-learned potential, ±0.05 eV per atom)

### KNaCaCo5Si8O24
Space group C2 (No. 5), 80 atoms in the conventional cell
Cell: a = 9.976 Å, b = 17.932 Å, c = 5.221 Å, β = 105.77 °
K ×2 at 0.5000 0.9979 0.0000; neighbours 12 O at 2.58–3.55 Å
Na ×2 at 0.5000 0.7745 0.5000; neighbours 8 O at 2.38–2.84 Å
Ca ×2 at 0.0000 0.7258 0.5000; neighbours 8 O at 2.35–2.76 Å
Co ×2 at 0.5000 0.5840 0.5000; neighbours 6 O at 1.93–2.08 Å
Co ×2 at 0.0000 0.9189 0.5000; neighbours 6 O at 2.03–2.11 Å
Co ×2 at 0.5000 0.5031 0.0000; neighbours 6 O at 1.86–2.05 Å
Co ×2 at 0.5000 0.6822 0.0000; neighbours 6 O at 2.00–2.16 Å
Co ×2 at 0.0000 0.8248 0.0000; neighbours 6 O at 2.04–2.11 Å
Si ×4 at 0.2165 0.6722 0.1965; neighbours 4 O at 1.59–1.68 Å
Si ×4 at 0.7151 0.8299 0.1971; neighbours 4 O at 1.58–1.66 Å
Si ×4 at 0.2217 0.5860 0.6989; neighbours 4 O at 1.60–1.63 Å
Si ×4 at 0.7218 0.9164 0.6997; neighbours 4 O at 1.60–1.63 Å
O ×4 at 0.1543 0.6192 0.4024; neighbours 2 Si at 1.62–1.68 Å, 1 Ca at 2.59 Å, 1 K at 3.12 Å
O ×4 at 0.6590 0.8851 0.4014; neighbours 2 Si at 1.61–1.66 Å, 1 Na at 2.67 Å, 1 K at 3.03 Å
O ×4 at 0.1637 0.5015 0.6937; neighbours 2 Si at 1.62 Å, 2 K at 2.58–3.55 Å
O ×4 at 0.3879 0.5885 0.7826; neighbours 1 Si at 1.60 Å, 3 Co at 2.05–2.16 Å
O ×4 at 0.8886 0.9160 0.7895; neighbours 1 Si at 1.60 Å, 3 Co at 2.05–2.11 Å
O ×4 at 0.3834 0.6667 0.2814; neighbours 1 Si at 1.61 Å, 2 Co at 2.03–2.13 Å, 1 Na at 2.38 Å
O ×4 at 0.8841 0.8317 0.2820; neighbours 1 Si at 1.62 Å, 2 Co at 2.09–2.11 Å, 1 Ca at 2.35 Å
O ×4 at 0.4079 0.5054 0.2653; neighbours 3 Co at 1.86–2.03 Å
O ×4 at 0.1525 0.6336 0.8973; neighbours 2 Si at 1.63–1.67 Å, 1 Ca at 2.76 Å, 1 K at 2.99 Å
O ×4 at 0.6552 0.8710 0.9038; neighbours 2 Si at 1.62–1.66 Å, 1 Na at 2.84 Å, 1 K at 2.87 Å
O ×4 at 0.1401 0.7493 0.2090; neighbours 1 Si at 1.59 Å, 1 Co at 2.04 Å, 1 Ca at 2.37 Å
O ×4 at 0.6477 0.7509 0.2069; neighbours 1 Si at 1.58 Å, 1 Co at 2.00 Å, 1 Na at 2.43 Å
Volume 449.4 Å³ per formula unit, formation energy -104.84 eV per formula unit

### Rb2AgNbF6
Space group I4/mmm (No. 139), 20 atoms in the conventional cell
Cell: a = 6.257 Å, c = 8.961 Å
Rb ×4 at 0.0000 0.5000 0.7500; neighbours 12 F at 3.13–3.15 Å
Nb ×2 at 0.0000 0.0000 0.0000; neighbours 6 F at 2.04–2.12 Å
Ag ×2 at 0.5000 0.5000 0.0000; neighbours 6 F at 2.36–2.38 Å
F ×4 at 0.0000 0.0000 0.7632; neighbours 1 Nb at 2.12 Å, 1 Ag at 2.36 Å, 4 Rb at 3.13 Å
F ×8 at 0.7308 0.2692 0.5000; neighbours 1 Nb at 2.04 Å, 1 Ag at 2.38 Å, 4 Rb at 3.15 Å
Volume 175.4 Å³ per formula unit, formation energy -25.96 eV per formula unit

### Cu4SnP10
Space group Cm (No. 8), 30 atoms in the conventional cell
Cell: a = 11.318 Å, b = 7.408 Å, c = 7.891 Å, β = 124.51 °
Cu ×2 at 0.9924 0.0000 0.0399; neighbours 3 Cu at 2.43–2.49 Å, 2 P at 2.43 Å, 1 Sn at 2.73 Å
Cu ×2 at 0.7738 0.0000 0.6947; neighbours 6 P at 2.27–2.99 Å, 1 Cu at 2.43 Å, 1 Sn at 3.31 Å
Cu ×4 at 0.5208 0.7649 0.2552; neighbours 4 P at 2.25–2.45 Å, 1 Cu at 2.49 Å
Sn ×2 at 0.6042 0.5000 0.8106; neighbours 5 P at 2.71–2.86 Å, 2 Cu at 2.73–3.31 Å
P ×2 at 0.7901 0.5000 0.6982; neighbours 3 P at 2.22–2.29 Å, 1 Sn at 2.71 Å
P ×2 at 0.1560 0.5000 0.9508; neighbours 4 P at 2.17–2.20 Å, 1 Cu at 2.99 Å
P ×4 at 0.4408 0.7493 0.4854; neighbours 2 P at 2.14–2.19 Å, 1 Cu at 2.45 Å, 1 Sn at 2.84 Å
P ×2 at 0.0476 0.5000 0.6178; neighbours 3 P at 2.14–2.18 Å, 1 Cu at 2.27 Å
P ×4 at 0.8025 0.2063 0.9701; neighbours 1 P at 2.20 Å, 3 Cu at 2.25–2.52 Å, 1 Sn at 2.86 Å
P ×2 at 0.4969 0.0000 0.0218; neighbours 2 P at 2.17–2.29 Å, 2 Cu at 2.44 Å
P ×4 at 0.7575 0.2572 0.5107; neighbours 2 P at 2.19–2.22 Å, 2 Cu at 2.27–2.34 Å
Volume 272.6 Å³ per formula unit, formation energy 2.56 eV per formula unit

### Mg3Mo2O7
Space group Cmc2_1 (No. 36), 48 atoms in the conventional cell
Cell: a = 18.250 Å, b = 5.246 Å, c = 5.312 Å
Mg ×4 at 0.5000 0.2626 0.7180; neighbours 4 O at 2.02–2.09 Å
Mg ×8 at 0.1992 0.7207 0.8040; neighbours 5 O at 1.98–2.41 Å
Mo ×8 at 0.3953 0.7480 0.7540; neighbours 6 O at 1.97–2.06 Å
O ×8 at 0.2079 0.3659 0.6756; neighbours 3 Mg at 1.98–2.03 Å, 1 Mo at 2.03 Å
O ×8 at 0.1326 0.0771 0.0705; neighbours 2 Mo at 1.97–2.03 Å, 1 Mg at 2.03 Å
O ×8 at 0.0782 0.5836 0.9265; neighbours 2 Mo at 2.01–2.04 Å, 2 Mg at 2.04–2.41 Å
O ×4 at 0.0000 0.1276 0.8407; neighbours 2 Mg at 2.02–2.09 Å, 2 Mo at 2.06 Å
Volume 127.1 Å³ per formula unit, formation energy -28.87 eV per formula unit

### Li2VP2O8
Space group P2_1 (No. 4), 26 atoms in the conventional cell
Cell: a = 4.943 Å, b = 7.887 Å, c = 7.342 Å, β = 100.23 °
Li ×2 at 0.7249 0.4966 0.7818; neighbours 3 O at 1.82–1.95 Å
Li ×2 at 0.1781 0.6237 0.6246; neighbours 5 O at 1.85–2.47 Å
V ×2 at 0.2539 0.0052 0.7568; neighbours 6 O at 1.76–2.08 Å
P ×2 at 0.3221 0.3171 0.4717; neighbours 4 O at 1.49–1.56 Å
P ×2 at 0.8330 0.1870 0.9756; neighbours 4 O at 1.48–1.59 Å
O ×2 at 0.5937 0.9264 0.3629; neighbours 1 P at 1.49 Å, 2 Li at 1.82–1.91 Å
O ×2 at 0.9684 0.6853 0.1617; neighbours 1 P at 1.53 Å, 1 V at 1.95 Å
O ×2 at 0.5406 0.3066 0.3462; neighbours 1 P at 1.54 Å, 1 Li at 1.99 Å, 1 V at 2.08 Å
O ×2 at 0.0680 0.5934 0.8499; neighbours 1 P at 1.48 Å, 2 Li at 1.85 Å
O ×2 at 0.7487 0.3690 0.0115; neighbours 1 P at 1.53 Å, 1 Li at 1.95 Å, 1 V at 2.01 Å
O ×2 at 0.2354 0.1366 0.5185; neighbours 1 P at 1.54 Å, 1 V at 2.02 Å, 1 Li at 2.13 Å
O ×2 at 0.4370 0.5987 0.1345; neighbours 1 P at 1.59 Å, 1 V at 1.76 Å
O ×2 at 0.0574 0.3968 0.3544; neighbours 1 P at 1.56 Å, 1 V at 1.82 Å, 1 Li at 2.47 Å
Volume 140.9 Å³ per formula unit, formation energy -33.06 eV per formula unit

### Hg2N2SBr4O3
Space group P2_1 (No. 4), 24 atoms in the conventional cell
Cell: a = 8.162 Å, b = 6.342 Å, c = 13.350 Å, β = 93.31 °
Hg ×2 at 0.0818 0.7485 0.4162; neighbours 5 Br at 2.45–3.18 Å
Hg ×2 at 0.5998 0.7487 0.4289; neighbours 6 Br at 2.43–3.36 Å
S ×2 at 0.0883 0.7519 0.0841; neighbours 3 O at 1.41 Å
Br ×2 at 0.9455 0.7485 0.5777; neighbours 4 Hg at 2.48–3.36 Å
Br ×2 at 0.7809 0.7487 0.2904; neighbours 2 Hg at 2.43–2.89 Å
Br ×2 at 0.2888 0.7482 0.2902; neighbours 2 Hg at 2.45–3.05 Å
Br ×2 at 0.4400 0.7488 0.5789; neighbours 3 Hg at 2.45–3.19 Å
N ×2 at 0.3051 0.7489 0.8124
N ×2 at 0.6408 0.7519 0.0134
O ×2 at 0.0127 0.9448 0.1093; neighbours 1 S at 1.42 Å
O ×2 at 0.9882 0.0588 0.8922; neighbours 1 S at 1.42 Å
O ×2 at 0.2362 0.7522 0.0339; neighbours 1 S at 1.41 Å
Volume 344.9 Å³ per formula unit, formation energy 2.12 eV per formula unit

### CeSe2
Space group P1 (No. 1), 36 atoms in the conventional cell
Cell: a = 8.271 Å, b = 14.585 Å, c = 14.967 Å, α = 61.70 °, β = 88.98 °, γ = 80.93 °
Ce ×1 at 0.6757 0.5355 0.8279; neighbours 7 Se at 2.88–3.43 Å
Ce ×1 at 0.8544 0.8305 0.7012; neighbours 7 Se at 2.85–3.28 Å
Ce ×1 at 0.1708 0.6392 0.5244; neighbours 8 Se at 2.97–3.22 Å
Ce ×1 at 0.7321 0.3663 0.1468; neighbours 6 Se at 2.75–3.22 Å
Ce ×1 at 0.7867 0.1170 0.4599; neighbours 7 Se at 2.80–3.20 Å
Ce ×1 at 0.9503 0.4205 0.3767; neighbours 7 Se at 2.91–3.28 Å
Ce ×1 at 0.2214 0.3664 0.1457; neighbours 6 Se at 2.74–3.26 Å
Ce ×1 at 0.2869 0.1318 0.4662; neighbours 6 Se at 2.74–3.09 Å
Ce ×1 at 0.4547 0.4224 0.3615; neighbours 6 Se at 2.90–3.21 Å
Ce ×1 at 0.2009 0.5221 0.8303; neighbours 8 Se at 2.92–3.35 Å
Ce ×1 at 0.3570 0.8332 0.7134; neighbours 6 Se at 2.78–3.19 Å
Ce ×1 at 0.6825 0.6958 0.4917; neighbours 8 Se at 2.93–3.16 Å
Se ×1 at 0.9042 0.8491 0.3967; neighbours 1 Se at 2.39 Å, 2 Ce at 2.93–3.22 Å
Se ×1 at 0.2570 0.4214 0.7002; neighbours 1 Se at 2.37 Å, 2 Ce at 2.94–2.99 Å
Se ×1 at 0.6356 0.7238 0.8498; neighbours 3 Ce at 2.82–2.88 Å
Se ×1 at 0.2417 0.2954 0.5108; neighbours 3 Ce at 2.74–2.91 Å
Se ×1 at 0.6891 0.5150 0.2122; neighbours 3 Ce at 2.75–2.94 Å
Se ×1 at 0.5061 0.2383 0.2983; neighbours 5 Ce at 3.00–3.21 Å
Se ×1 at 0.9827 0.3423 0.9895; neighbours 1 Se at 2.39 Å, 4 Ce at 3.22–3.43 Å
Se ×1 at 0.0549 0.0242 0.6323; neighbours 1 Se at 2.41 Å, 4 Ce at 3.06–3.23 Å
Se ×1 at 0.3827 0.7487 0.3554; neighbours 1 Se at 2.38 Å, 2 Ce at 2.99 Å
Se ×1 at 0.9409 0.5087 0.9884; neighbours 1 Se at 2.39 Å, 4 Ce at 3.04–3.13 Å
Se ×1 at 0.1094 0.9410 0.5267; neighbours 1 Se at 2.41 Å, 4 Ce at 3.08–3.28 Å
Se ×1 at 0.4780 0.5644 0.4556; neighbours 1 Se at 2.38 Å, 3 Ce at 2.97–3.04 Å
Se ×1 at 0.9411 0.6291 0.3714; neighbours 1 Se at 2.37 Å, 3 Ce at 3.00–3.10 Å
Se ×1 at 0.4801 0.3800 0.8172; neighbours 1 Se at 2.37 Å, 2 Ce at 2.92–3.05 Å
Se ×1 at 0.7066 0.9092 0.4843; neighbours 1 Se at 2.39 Å, 3 Ce at 3.06–3.10 Å
Se ×1 at 0.5546 0.0096 0.6197; neighbours 4 Ce at 2.90–3.08 Å
Se ×1 at 0.9266 0.4969 0.5416; neighbours 1 Se at 2.37 Å, 3 Ce at 3.03–3.15 Å
Se ×1 at 0.4580 0.4581 0.0013; neighbours 4 Ce at 2.85–3.04 Å
Se ×1 at 0.9125 0.6383 0.6788; neighbours 5 Ce at 2.94–3.12 Å
Se ×1 at 0.1313 0.7237 0.8451; neighbours 3 Ce at 2.78–3.02 Å
Se ×1 at 0.4205 0.6674 0.6552; neighbours 5 Ce at 2.91–3.23 Å
Se ×1 at 0.0092 0.2386 0.3041; neighbours 5 Ce at 2.98–3.28 Å
Se ×1 at 0.7270 0.2835 0.5063; neighbours 3 Ce at 2.80–2.92 Å
Se ×1 at 0.1767 0.5126 0.2132; neighbours 3 Ce at 2.74–2.97 Å
Volume 130.6 Å³ per formula unit, formation energy -4.93 eV per formula unit

### ErCuSn
Space group P6_3mc (No. 186), 6 atoms in the conventional cell
Cell: a = 4.459 Å, c = 7.159 Å
Er ×2 at 0.0000 0.0000 0.5155; neighbours 6 Cu at 2.88–3.44 Å, 6 Sn at 3.05–3.23 Å, 8 Er at 3.58–4.46 Å
Cu ×2 at 0.3333 0.6667 0.6971; neighbours 4 Sn at 2.65–2.93 Å, 6 Er at 2.88–3.44 Å
Sn ×2 at 0.3333 0.6667 0.2874; neighbours 4 Cu at 2.65–2.93 Å, 6 Er at 3.05–3.23 Å
Volume 61.6 Å³ per formula unit, formation energy -2.19 eV per formula unit